## Relaxed crystal structure (computed, ±0.03 eV/atom)

### KSbO3
Space group R-3 (No. 148), 30 atoms in the conventional cell
Cell: a = 5.360 Å, c = 18.136 Å
K ×6 at 0.3333 0.6667 0.3090; neighbours 9 O at 2.58–3.55 Å
Sb ×6 at 0.0000 0.0000 0.1638; neighbours 6 O at 1.98–2.00 Å
O ×18 at 0.3384 0.2725 0.1045; neighbours 2 Sb at 1.98–2.00 Å, 3 K at 2.58–3.55 Å
Volume 75.2 Å³ per formula unit, formation energy -1.866 eV/atom